Isostructural L4Co4Si7, L = Ti, Zr and Hf, I4/mmm (No. 139) (calculated, from a machine-learned potential, ±5 kJ/mol per atom)

{"compound": "Ti4Co4Si7", "a (Å)": "12.455", "c (Å)": "4.916", "volume per formula unit (Å³)": "190.6", "L–Si distance (Å)": "2.57", "formation energy from the elements (kJ/mol)": "-1033"}
{"compound": "Zr4Co4Si7", "a (Å)": "12.877", "c (Å)": "5.067", "volume per formula unit (Å³)": "210.0", "L–Si distance (Å)": "2.71", "formation energy from the elements (kJ/mol)": "-1185"}
{"compound": "Hf4Co4Si7", "a (Å)": "12.793", "c (Å)": "5.036", "volume per formula unit (Å³)": "206.0", "L–Si distance (Å)": "2.69", "formation energy from the elements (kJ/mol)": "-1144"}

Crystal structures of Mg6CoSi (±1.2 kcal/mol)

A) Amm2, 149.3 Å³ per formula unit, relative energy 23.3 kcal/mol; a = 4.718 Å, b = 6.110 Å, c = 10.359 Å
   Mg (0.000, 0.748, 0.085): 8 Mg at 2.95–3.08 Å, 2 Si at 2.98–3.03 Å, 2 Co at 2.99–3.03 Å
   Mg (0.500, 0.758, 0.912): 8 Mg at 2.87–3.16 Å, 2 Co at 2.90 Å, 2 Si at 2.96 Å
   Mg (0.500, 0.500, 0.174): 10 Mg at 2.87–3.14 Å, 2 Co at 2.88 Å
   Mg (0.500, 0.500, 0.669): 2 Si at 2.90 Å, 10 Mg at 2.95–3.06 Å
   Co (0.000, 0.500, 0.333): 10 Mg at 2.88–3.03 Å, 2 Si at 3.06 Å
   Si (0.000, 0.500, 0.832): 10 Mg at 2.90–3.03 Å, 2 Co at 3.06 Å
B) P1, 159.8 Å³ per formula unit, relative energy 0.0 kcal/mol; a = 5.085 Å, b = 5.336 Å, c = 6.327 Å, α = 76.1 °, β = 88.5 °, γ = 73.7 °
   Mg (0.115, 0.872, 0.525): 2 Si at 2.69–2.72 Å, 1 Co at 2.70 Å, 9 Mg at 3.04–3.38 Å
   Mg (0.990, 0.247, 0.894): 2 Co at 2.76–2.79 Å, 1 Si at 2.76 Å, 9 Mg at 2.98–3.44 Å
   Mg (0.933, 0.472, 0.286): 1 Co at 2.62 Å, 1 Si at 2.72 Å, 9 Mg at 2.98–3.50 Å
   Mg (0.371, 0.655, 0.986): 2 Co at 2.66–2.67 Å, 1 Si at 2.81 Å, 9 Mg at 3.04–3.51 Å
   Mg (0.517, 0.229, 0.626): 1 Co at 2.66 Å, 2 Si at 2.77 Å, 10 Mg at 3.01–3.51 Å
   Mg (0.573, 0.038, 0.187): 1 Co at 2.65 Å, 1 Si at 2.79 Å, 10 Mg at 2.99–3.50 Å
   Co (0.836, 0.792, 0.893): 1 Si at 2.26 Å, 8 Mg at 2.62–2.79 Å
   Si (0.667, 0.695, 0.604): 1 Co at 2.26 Å, 8 Mg at 2.69–2.81 Å

Isostructural ZCo2Si2, Z = Ce, Pr, Nd, Sm, Eu, Gd, Tb, Dy, Ho, Er, Tm and Yb, I4/mmm (No. 139) (±5 kJ/mol per atom)

| compound | a (Å) | c (Å) | volume per formula unit (Å³) | energy of formation (kJ/mol) |
| --- | --- | --- | --- | --- |
| CeCo2Si2 | 3.939 | 9.841 | 76.3 | -382 |
| PrCo2Si2 | 3.939 | 9.944 | 77.1 | -372 |
| NdCo2Si2 | 3.927 | 9.912 | 76.4 | -375 |
| SmCo2Si2 | 3.904 | 9.842 | 75.0 | -382 |
| EuCo2Si2 | 3.911 | 9.892 | 75.7 | -290 |
| GdCo2Si2 | 3.889 | 9.796 | 74.1 | -386 |
| TbCo2Si2 | 3.875 | 9.754 | 73.2 | -392 |
| DyCo2Si2 | 3.867 | 9.725 | 72.7 | -394 |
| HoCo2Si2 | 3.858 | 9.707 | 72.3 | -393 |
| ErCo2Si2 | 3.849 | 9.691 | 71.8 | -394 |
| TmCo2Si2 | 3.843 | 9.675 | 71.4 | -390 |
| YbCo2Si2 | 3.847 | 9.696 | 71.8 | -327 |

Crystal structures of Li2CoSi2O6 (±7 kJ/mol)

a) Fdd2, 122.2 Å³ per formula unit, energy above the lowest 0.0 kJ/mol; a = 7.198 Å, b = 19.104 Å, c = 7.111 Å
   Li: 4 O at 1.88–2.09 Å
   Co: 4 O at 1.94–1.99 Å
   Si: 4 O at 1.60–1.66 Å
   O: 1 to 2 Si at 1.60–1.66 Å, 1 to 2 Li at 1.88–2.09 Å, 0 to 1 Co at 1.94–1.99 Å

b) C2/c, 124.8 Å³ per formula unit, energy above the lowest 47.9 kJ/mol; a = 5.722 Å, b = 9.529 Å, c = 9.156 Å, β = 91.0 °
   Li: 4 O at 1.93–2.41 Å
   Co: 4 O at 1.97–2.00 Å
   Si: 4 O at 1.60–1.65 Å
   O: 1 to 2 Si at 1.60–1.65 Å, 0 to 2 Li at 1.93–2.41 Å, 0 to 1 Co at 1.97–2.00 Å

c) P2_1, 119.1 Å³ per formula unit, energy above the lowest 63.1 kJ/mol; a = 5.338 Å, b = 4.663 Å, c = 9.591 Å, β = 94.1 °
   Li: 4 O at 1.86–2.12 Å
   Co: 4 O at 1.88–2.19 Å
   Si: 4 O at 1.57–1.70 Å
   O: 1 to 2 Si at 1.57–1.70 Å, 0 to 1 Co at 1.88–2.19 Å, 0 to 3 Li at 1.86–2.12 Å

d) Fdd2, 125.6 Å³ per formula unit, energy above the lowest 61.2 kJ/mol; a = 6.225 Å, b = 20.867 Å, c = 23.206 Å
   Li: 4 O at 1.92–2.15 Å
   Co: 4 O at 1.91–2.00 Å
   Si: 4 O at 1.58–1.68 Å
   O: 1 to 2 Si at 1.58–1.68 Å, 1 to 2 Li at 1.92–2.15 Å, 0 to 1 Co at 1.91–2.00 Å

Crystal structures of Mg14CoSi (±7 meV/atom)

a) P-6m2, 328.2 Å³ per formula unit, relative energy 4 meV/atom; a = 6.206 Å, c = 9.838 Å
   Mg: 10 to 12 Mg at 2.99–3.22 Å, 0 to 2 Co at 2.96–3.10 Å, 0 to 2 Si at 3.04–3.10 Å
   Co: 12 Mg at 2.96–3.10 Å
   Si: 12 Mg at 3.04–3.10 Å
b) Amm2, 332.4 Å³ per formula unit, relative energy 0 meV/atom; a = 9.897 Å, b = 6.270 Å, c = 10.714 Å
   Mg: 8 to 12 Mg at 2.96–3.31 Å, 0 to 2 Co at 2.82–3.37 Å, 0 to 1 Si at 2.84–3.01 Å
   Co: 10 Mg at 2.82–3.37 Å
   Si: 8 Mg at 2.84–3.01 Å

Isostructural JCoSi, J = Dy, Er, Tm and Lu, Pnma (No. 62) (±5 kJ/mol per atom)

| compound | a (Å) | b (Å) | c (Å) | J–Co distance (Å) | formation energy from the elements (kJ/mol) |
| --- | --- | --- | --- | --- | --- |
| DyCoSi | 6.847 | 4.143 | 6.997 | 2.84 | -216 |
| ErCoSi | 6.753 | 4.104 | 7.039 | 2.82 | -224 |
| TmCoSi | 6.714 | 4.090 | 7.041 | 2.82 | -223 |
| LuCoSi | 6.623 | 4.060 | 7.083 | 2.82 | -229 |